# Numbers of F neighbours of Hf, 74 sites with F alone (calculated)

neighbours  share
6           38%
7           34%
8           15%
2           4%
5           4%
4           3%
other       3%


# Numbers of N neighbours of Hf, 61 sites with N alone

| neighbours | share |
| --- | --- |
| 6 | 49% |
| 5 | 21% |
| 4 | 15% |
| 3 | 8% |
| 7 | 3% |
| other | 3% |


# Numbers of Br neighbours of Hg, 86 sites with Br alone

neighbours,share
2,2%
3,3%
4,26%
5,9%
6,57%
7,2%